## Relaxed crystal structure (computed, ±0.03 eV per atom)

### Na6Fe2B4AsO16
Space group P-1 (No. 2), 58 atoms in the conventional cell
Cell: a = 9.570 Å, b = 9.638 Å, c = 9.645 Å, α = 118.52 °, β = 119.41 °, γ = 91.19 °
Na ×2 at 0.4117 0.5857 0.1601
Na ×2 at 0.7530 0.9122 0.3177
Na ×2 at 0.9085 0.1591 0.7493
Na ×2 at 0.3425 0.5902 0.7495
Na ×2 at 0.0702 0.7473 0.6611
Na ×2 at 0.1029 0.4353 0.1825
Fe ×1 at 0.0000 0.0000 0.0000
Fe ×1 at 0.5000 0.5000 0.5000
Fe ×1 at 0.5000 0.0000 0.5000
Fe ×1 at 0.5000 0.0000 0.0000
B ×2 at 0.3742 0.7923 0.5857
B ×2 at 0.7151 0.7938 0.5893
B ×2 at 0.7042 0.1256 0.9100
B ×2 at 0.7080 0.7910 0.9249
As ×2 at 0.1238 0.3762 0.7486
O ×2 at 0.4166 0.8641 0.0506
O ×2 at 0.6312 0.0838 0.4485
O ×2 at 0.3676 0.6395 0.4619
O ×2 at 0.5934 0.8298 0.4693
O ×2 at 0.3695 0.8219 0.7382
O ×2 at 0.0658 0.5010 0.6693
O ×2 at 0.6771 0.1377 0.7631
O ×2 at 0.0988 0.4322 0.9270
O ×2 at 0.0007 0.1747 0.5679
O ×2 at 0.6854 0.6352 0.5476
O ×2 at 0.8731 0.9135 0.7368
O ×2 at 0.3284 0.3944 0.8284
O ×2 at 0.5965 0.6354 0.7876
O ×2 at 0.8596 0.1250 0.0310
O ×2 at 0.6828 0.9216 0.0486
O ×2 at 0.1314 0.1755 0.0399
Volume 321.0 Å³ per formula unit, formation energy -58.05 eV per formula unit

---

## Relaxed crystal structures (±0.03 eV/atom)

Li3MnBAsO7
Space group P2_1/m (No. 11), 26 atoms in the conventional cell
Cell: a = 4.985 Å, b = 6.713 Å, c = 8.296 Å, β = 95.60 °
Li ×2 at 0.7261 0.2500 0.0948; neighbours 4 O at 1.92–2.14 Å
Li ×4 at 0.2502 0.0031 0.2351; neighbours 4 O at 2.01–2.25 Å
Mn ×2 at 0.7158 0.7500 0.3134; neighbours 6 O at 1.89–2.10 Å
B ×2 at 0.8044 0.7500 0.0380; neighbours 3 O at 1.34–1.41 Å
As ×2 at 0.7560 0.2500 0.4171; neighbours 4 O at 1.67–1.69 Å
O ×2 at 0.1236 0.2500 0.1132; neighbours 1 B at 1.34 Å, 3 Li at 1.97–2.01 Å
O ×2 at 0.5453 0.7500 0.0859; neighbours 1 B at 1.39 Å, 1 Li at 1.92 Å, 1 Mn at 1.99 Å
O ×2 at 0.9947 0.7500 0.1750; neighbours 1 B at 1.41 Å, 1 Mn at 1.89 Å, 2 Li at 2.15 Å
O ×2 at 0.0926 0.2500 0.4671; neighbours 1 As at 1.69 Å, 1 Mn at 1.97 Å
O ×2 at 0.3747 0.7500 0.4047; neighbours 1 As at 1.67 Å, 1 Mn at 1.93 Å, 2 Li at 2.25 Å
O ×4 at 0.6605 0.0602 0.2940; neighbours 1 As at 1.67 Å, 2 Li at 2.09–2.14 Å, 1 Mn at 2.10 Å
Volume 138.1 Å³ per formula unit, formation energy -2.167 eV/atom

Li2MnBAsO7
Space group P2_1/m (No. 11), 24 atoms in the conventional cell
Cell: a = 5.063 Å, b = 6.278 Å, c = 8.580 Å, β = 93.87 °
Li ×4 at 0.2300 0.4842 0.3044; neighbours 5 O at 1.90–2.32 Å
Mn ×2 at 0.7900 0.2500 0.1764; neighbours 6 O at 1.87–1.94 Å
B ×2 at 0.7304 0.2500 0.4464; neighbours 3 O at 1.30–1.42 Å
As ×2 at 0.7219 0.7500 0.0729; neighbours 4 O at 1.67 Å
O ×2 at 0.3019 0.7500 0.4040; neighbours 1 B at 1.30 Å, 2 Li at 1.90 Å
O ×2 at 0.9728 0.2500 0.3733; neighbours 1 B at 1.42 Å, 1 Mn at 1.87 Å, 2 Li at 2.08 Å
O ×2 at 0.5312 0.2500 0.3218; neighbours 1 B at 1.42 Å, 1 Mn at 1.87 Å, 2 Li at 2.12 Å
O ×4 at 0.8188 0.9530 0.1890; neighbours 1 As at 1.67 Å, 1 Mn at 1.87 Å, 1 Li at 2.28 Å
O ×2 at 0.1399 0.2500 0.0984; neighbours 1 As at 1.67 Å, 1 Mn at 1.94 Å, 2 Li at 2.32 Å
O ×2 at 0.3925 0.7500 0.0288; neighbours 1 As at 1.68 Å, 1 Mn at 1.93 Å
Volume 136.1 Å³ per formula unit, formation energy -2.029 eV/atom

Na2SnBAsO7
Space group P2_1/m (No. 11), 24 atoms in the conventional cell
Cell: a = 5.369 Å, b = 6.775 Å, c = 9.711 Å, β = 94.81 °
Na ×4 at 0.2429 0.4906 0.8317; neighbours 5 O at 2.18–2.93 Å
Sn ×2 at 0.7831 0.2500 0.6561; neighbours 6 O at 2.01–2.07 Å
B ×2 at 0.7223 0.2500 0.9088; neighbours 3 O at 1.31–1.44 Å
As ×2 at 0.7372 0.7500 0.5661; neighbours 4 O at 1.67–1.70 Å
O ×2 at 0.3194 0.7500 0.9604; neighbours 1 B at 1.31 Å, 2 Na at 2.18 Å
O ×2 at 0.9557 0.2500 0.8507; neighbours 1 B at 1.42 Å, 1 Sn at 2.03 Å, 2 Na at 2.26 Å
O ×2 at 0.5295 0.2500 0.7967; neighbours 1 B at 1.44 Å, 1 Sn at 2.01 Å, 2 Na at 2.29 Å
O ×4 at 0.8204 0.9458 0.6633; neighbours 1 As at 1.67 Å, 1 Sn at 2.07 Å, 1 Na at 2.72 Å
O ×2 at 0.1292 0.2500 0.5834; neighbours 1 As at 1.67 Å, 1 Sn at 2.04 Å, 2 Na at 2.93 Å
O ×2 at 0.4226 0.7500 0.5288; neighbours 1 As at 1.70 Å, 1 Sn at 2.03 Å
Volume 176.0 Å³ per formula unit, formation energy -2.009 eV/atom